## LiBi2O4 polymorphs (calculated, from a machine-learned potential, ±1.1 kcal/mol)

1) P2_1, 95.6 Å³ per formula unit, relative energy 0.0 kcal/mol
   Li: 4 O at 1.90–2.06 Å
   Bi: 5 to 6 O at 2.06–2.76 Å
   O: 0 to 2 Li at 1.90–2.06 Å, 2 to 3 Bi at 2.06–2.76 Å
2) Aea2, 97.4 Å³ per formula unit, relative energy 7.9 kcal/mol
   Li: 4 O at 1.92–2.12 Å
   Bi: 6 O at 2.11–2.79 Å
   O: 1 Li at 1.92–2.12 Å, 3 Bi at 2.11–2.79 Å